# Relaxed crystal structures (computed, machine-learned potential, ±0.05 eV/atom)

NaH5S3O12
Space group P1 (No. 1), 42 atoms in the conventional cell
Cell: a = 5.746 Å, b = 8.107 Å, c = 12.427 Å, α = 83.89 °, β = 80.50 °, γ = 73.81 °
Na ×1 at 0.0103 0.0683 0.3462; neighbours 7 O at 2.29–2.89 Å
Na ×1 at 0.9903 0.9314 0.6541; neighbours 7 O at 2.29–2.90 Å
H ×1 at 0.5836 0.3473 0.2552; neighbours 1 O at 0.98 Å
H ×1 at 0.4170 0.6517 0.7453; neighbours 1 O at 0.98 Å
H ×1 at 0.0448 0.5761 0.8034; neighbours 1 O at 0.99 Å
H ×1 at 0.9552 0.4232 0.1964; neighbours 1 O at 0.99 Å
H ×1 at 0.7657 0.1347 0.8801; neighbours 1 O at 0.98 Å
H ×1 at 0.2343 0.8649 0.1201; neighbours 1 O at 0.98 Å
H ×1 at 0.8178 0.3467 0.0508; neighbours 1 S at 1.35 Å
H ×1 at 0.1776 0.6553 0.9490; neighbours 1 S at 1.35 Å
H ×1 at 0.4489 0.2360 0.6511; neighbours 1 S at 1.36 Å
H ×1 at 0.5517 0.7637 0.3492; neighbours 1 S at 1.36 Å
S ×1 at 0.1943 0.6383 0.0572; neighbours 1 H at 1.35 Å, 2 O at 1.48–1.60 Å
S ×1 at 0.8038 0.3622 0.9424; neighbours 1 H at 1.35 Å, 2 O at 1.48–1.60 Å
S ×1 at 0.5307 0.2734 0.5445; neighbours 1 H at 1.36 Å, 2 O at 1.47–1.76 Å
S ×1 at 0.4701 0.7262 0.4558; neighbours 1 H at 1.36 Å, 2 O at 1.47–1.76 Å
S ×1 at 0.5623 0.0294 0.1909; neighbours 3 O at 1.46–1.49 Å
S ×1 at 0.4378 0.9704 0.8095; neighbours 3 O at 1.46–1.49 Å
O ×1 at 0.9650 0.5950 0.1087; neighbours 1 S at 1.48 Å
O ×1 at 0.0337 0.4055 0.8917; neighbours 1 S at 1.48 Å
O ×1 at 0.4769 0.2161 0.1708; neighbours 1 S at 1.46 Å
O ×1 at 0.5229 0.7836 0.8296; neighbours 1 S at 1.46 Å
O ×1 at 0.1785 0.6021 0.3143; neighbours 1 O at 1.20 Å
O ×1 at 0.8248 0.3994 0.6845; neighbours 1 O at 1.20 Å
O ×1 at 0.6752 0.3968 0.2967; neighbours 1 H at 0.98 Å, 1 O at 1.45 Å, 1 Na at 2.89 Å
O ×1 at 0.3262 0.6017 0.7037; neighbours 1 H at 0.98 Å, 1 O at 1.45 Å, 1 Na at 2.90 Å
O ×1 at 0.7779 0.1564 0.5238; neighbours 1 S at 1.47 Å, 2 Na at 2.45–2.49 Å
O ×1 at 0.2230 0.8433 0.4766; neighbours 1 S at 1.47 Å, 2 Na at 2.45–2.50 Å
O ×1 at 0.3256 0.1678 0.5112; neighbours 1 O at 1.32 Å, 1 S at 1.76 Å
O ×1 at 0.6756 0.8316 0.4889; neighbours 1 O at 1.32 Å, 1 S at 1.76 Å
O ×1 at 0.7018 0.7935 0.5927; neighbours 1 O at 1.32 Å, 1 Na at 2.49 Å
O ×1 at 0.2972 0.2075 0.4078; neighbours 1 O at 1.32 Å, 1 Na at 2.49 Å
O ×1 at 0.9225 0.3242 0.2436; neighbours 1 H at 0.99 Å, 1 O at 1.45 Å, 1 Na at 2.29 Å
O ×1 at 0.0783 0.6748 0.7559; neighbours 1 H at 0.99 Å, 1 O at 1.45 Å, 1 Na at 2.29 Å
O ×1 at 0.7364 0.9738 0.2701; neighbours 1 S at 1.47 Å, 1 Na at 2.30 Å
O ×1 at 0.2633 0.0262 0.7304; neighbours 1 S at 1.47 Å, 1 Na at 2.30 Å
O ×1 at 0.3596 0.9448 0.2195; neighbours 1 S at 1.49 Å, 1 Na at 2.38 Å
O ×1 at 0.6408 0.0547 0.7807; neighbours 1 S at 1.49 Å, 1 Na at 2.38 Å
O ×1 at 0.1560 0.8413 0.0611; neighbours 1 H at 0.98 Å, 1 S at 1.60 Å
O ×1 at 0.8430 0.1590 0.9392; neighbours 1 H at 0.98 Å, 1 S at 1.60 Å
O ×1 at 0.0223 0.5607 0.3799; neighbours 1 O at 1.20 Å
O ×1 at 0.9774 0.4415 0.6170; neighbours 1 O at 1.20 Å
Volume 273.6 Å³ per formula unit, formation energy -0.696 eV/atom

Na8H10S8O17
Space group P2_1/c (No. 14), 172 atoms in the conventional cell
Cell: a = 11.364 Å, b = 11.206 Å, c = 17.234 Å, β = 95.02 °
Na ×4 at 0.9859 0.1438 0.1012; neighbours 6 O at 2.25–2.64 Å
Na ×4 at 0.9907 0.3854 0.2481; neighbours 7 O at 2.44–2.98 Å
Na ×4 at 0.3315 0.3658 0.2451; neighbours 4 O at 2.35–2.91 Å, 3 S at 2.83–2.94 Å
Na ×4 at 0.8397 0.3726 0.4066; neighbours 6 O at 2.34–2.46 Å
Na ×4 at 0.1563 0.3718 0.0901; neighbours 6 O at 2.34–2.48 Å
Na ×4 at 0.9895 0.6413 0.1062; neighbours 6 O at 2.24–2.51 Å
Na ×4 at 0.6830 0.5994 0.0967; neighbours 3 O at 2.38–2.59 Å, 3 S at 2.79–2.91 Å
Na ×4 at 0.6729 0.0996 0.0882; neighbours 4 O at 2.37–2.68 Å, 3 S at 2.79–3.05 Å
H ×4 at 0.4315 0.6085 0.1176; neighbours 1 O at 0.98 Å
H ×4 at 0.4232 0.5986 0.0270; neighbours 1 O at 0.98 Å
H ×4 at 0.5724 0.4344 0.2784; neighbours 1 O at 0.97 Å
H ×4 at 0.5709 0.2965 0.2776; neighbours 1 O at 0.98 Å
H ×4 at 0.4127 0.4306 0.0961; neighbours 1 O at 0.97 Å
H ×4 at 0.4058 0.2921 0.0955; neighbours 1 O at 0.97 Å
H ×4 at 0.4236 0.1137 0.1178; neighbours 1 O at 0.97 Å
H ×4 at 0.4196 0.1272 0.0279; neighbours 1 O at 0.97 Å
H ×4 at 0.6436 0.2764 0.4643; neighbours 1 O at 0.97 Å
H ×4 at 0.5914 0.3603 0.3986; neighbours 1 O at 0.98 Å
S ×4 at 0.6432 0.6148 0.2610; neighbours 1 S at 2.00 Å, 2 Na at 2.83–2.91 Å
S ×4 at 0.6406 0.1168 0.2617; neighbours 1 S at 2.00 Å, 2 Na at 2.83–3.05 Å
S ×4 at 0.3025 0.1481 0.9126; neighbours 1 S at 2.01 Å, 3 Na at 2.79–2.94 Å
S ×4 at 0.3055 0.6480 0.9182; neighbours 1 S at 2.00 Å, 2 Na at 2.79–2.84 Å
S ×4 at 0.8196 0.6206 0.2673; neighbours 3 O at 1.46–1.48 Å, 1 S at 2.00 Å
S ×4 at 0.8171 0.1219 0.2636; neighbours 3 O at 1.46–1.48 Å, 1 S at 2.00 Å
S ×4 at 0.1437 0.1165 0.9518; neighbours 3 O at 1.47 Å, 1 S at 2.01 Å
S ×4 at 0.1472 0.6124 0.9553; neighbours 3 O at 1.47 Å, 1 S at 2.00 Å
O ×4 at 0.8574 0.7406 0.2952; neighbours 1 S at 1.48 Å, 4 Na at 2.48–2.64 Å
O ×4 at 0.8543 0.5986 0.1888; neighbours 1 S at 1.46 Å, 3 Na at 2.24–2.98 Å
O ×4 at 0.8717 0.5291 0.3210; neighbours 1 S at 1.47 Å, 3 Na at 2.34–2.51 Å
O ×4 at 0.8459 0.1107 0.1830; neighbours 1 S at 1.46 Å, 2 Na at 2.25–2.45 Å
O ×4 at 0.8641 0.2332 0.2991; neighbours 1 S at 1.47 Å, 3 Na at 2.44 Å
O ×4 at 0.8652 0.0185 0.3097; neighbours 1 S at 1.48 Å, 4 Na at 2.41–2.91 Å
O ×4 at 0.1304 0.1947 0.0188; neighbours 1 S at 1.47 Å, 2 Na at 2.33 Å
O ×4 at 0.1387 0.9902 0.9748; neighbours 1 S at 1.47 Å, 3 Na at 2.38–2.68 Å
O ×4 at 0.0509 0.1436 0.8894; neighbours 1 S at 1.47 Å, 3 Na at 2.45–2.49 Å
O ×4 at 0.0538 0.6402 0.8931; neighbours 1 S at 1.47 Å, 3 Na at 2.43–2.46 Å
O ×4 at 0.1437 0.4842 0.9751; neighbours 1 S at 1.48 Å, 3 Na at 2.34–2.59 Å
O ×4 at 0.1312 0.6865 0.0237; neighbours 1 S at 1.47 Å, 2 Na at 2.30–2.41 Å
O ×4 at 0.4742 0.5809 0.0743; neighbours 2 H at 0.98 Å, 1 Na at 2.38 Å
O ×4 at 0.5299 0.3657 0.2965; neighbours 2 H at 0.97 Å, 1 Na at 2.35 Å
O ×4 at 0.3630 0.3638 0.1082; neighbours 2 H at 0.97 Å, 2 Na at 2.34–2.42 Å
O ×4 at 0.4680 0.1436 0.0761; neighbours 2 H at 0.97 Å, 1 Na at 2.37 Å
O ×4 at 0.6472 0.3570 0.4448; neighbours 2 H at 0.97 Å, 2 Na at 2.35–2.51 Å
Volume 546.5 Å³ per formula unit, formation energy -1.474 eV/atom

Na3H18SbS4O9
Space group P2_13 (No. 198), 140 atoms in the conventional cell
Cell: a = 11.833 Å
Na ×4 at 0.7942 0.7942 0.7942; neighbours 6 O at 2.33–2.39 Å
Na ×4 at 0.4516 0.5484 0.0484; neighbours 6 O at 2.36–2.40 Å
Na ×4 at 0.1065 0.1065 0.1065; neighbours 3 O at 2.34 Å, 3 S at 2.95 Å
Sb ×4 at 0.5425 0.5425 0.5425; neighbours 4 S at 2.33 Å
H ×12 at 0.9328 0.1881 0.3868; neighbours 1 O at 0.97 Å
H ×12 at 0.9528 0.2627 0.2809; neighbours 1 O at 0.97 Å
H ×12 at 0.8304 0.7414 0.0431; neighbours 1 O at 0.97 Å
H ×12 at 0.6986 0.5788 0.0210; neighbours 1 O at 0.97 Å
H ×12 at 0.7485 0.8412 0.0225; neighbours 1 O at 0.97 Å
H ×12 at 0.0770 0.1351 0.8602; neighbours 1 O at 0.97 Å
S ×4 at 0.5718 0.9282 0.0718; neighbours 1 Sb at 2.34 Å
S ×12 at 0.6511 0.6560 0.4239; neighbours 1 Sb at 2.33 Å, 1 Na at 2.95 Å
O ×12 at 0.8955 0.2396 0.3353; neighbours 2 H at 0.97 Å, 1 Na at 2.33 Å
O ×12 at 0.8171 0.8062 0.9945; neighbours 2 H at 0.97 Å, 2 Na at 2.39 Å
O ×12 at 0.0289 0.1337 0.9269; neighbours 2 H at 0.97 Å, 2 Na at 2.34–2.36 Å
Volume 414.2 Å³ per formula unit, formation energy -1.095 eV/atom
Same arrangement of atoms: Na3H18AsSe4O9